# Crystal structures (calculated, ±5 kJ/mol per atom)

CsK
Space group Cmmm (No. 65), 4 atoms in the conventional cell
Cell: a = 7.235 Å, b = 7.285 Å, c = 6.684 Å
Cs ×2 at 0.5000 0.5000 0.5000; neighbours 8 K at 4.92–4.94 Å, 4 Cs at 5.13 Å
K ×2 at 0.5000 0.0000 0.0000; neighbours 8 Cs at 4.92–4.94 Å
Volume 176.1 Å³ per formula unit, formation energy 2 kJ/mol

CsK3
Space group P6_3/mmc (No. 194), 8 atoms in the conventional cell
Cell: a = 9.655 Å, c = 7.853 Å
Cs ×2 at 0.6667 0.3333 0.2500; neighbours 12 K at 4.83–4.87 Å
K ×6 at 0.3224 0.1612 0.7500; neighbours 8 K at 4.67–4.99 Å, 4 Cs at 4.83–4.87 Å
Volume 317.0 Å³ per formula unit, formation energy 4 kJ/mol